## Crystal structure (calculated, from a machine-learned potential, ±0.7 kcal/mol per atom)

### Al2Bi3O9
Space group Cc (No. 9), 56 atoms in the conventional cell
Cell: a = 9.964 Å, b = 5.134 Å, c = 13.700 Å, β = 93.64 °
Al ×4; neighbours 6 O at 1.87–2.19 Å
Al ×4; neighbours 6 O at 1.85–2.01 Å
Bi ×4; neighbours 6 O at 2.03–2.24 Å
Bi ×4; neighbours 6 O at 2.16–2.58 Å
Bi ×4; neighbours 6 O at 2.16–2.43 Å
O ×4; neighbours 2 Al at 1.89–2.01 Å, 2 Bi at 2.18–2.54 Å
O ×4; neighbours 1 Al at 1.94 Å, 2 Bi at 2.16–2.18 Å
O ×4; neighbours 1 Al at 1.85 Å, 2 Bi at 2.06–2.33 Å
O ×4; neighbours 1 Al at 1.91 Å, 2 Bi at 2.03–2.39 Å
O ×4; neighbours 1 Al at 1.85 Å, 2 Bi at 2.16–2.28 Å
O ×4; neighbours 2 Al at 1.91–1.96 Å, 2 Bi at 2.24–2.43 Å
O ×4; neighbours 1 Al at 1.87 Å, 2 Bi at 2.16–2.27 Å
O ×4; neighbours 1 Al at 1.97 Å, 2 Bi at 2.12–2.26 Å
O ×4; neighbours 2 Al at 1.88–2.19 Å, 2 Bi at 2.06–2.58 Å
Volume 174.8 Å³ per formula unit, formation energy -550 kcal/mol